Relaxed crystal structures (computed, from a machine-learned potential, ±5 kJ/mol per atom)

Dy2CN2O2
Space group P-3m1 (No. 164), 7 atoms in the conventional cell
Cell: a = 3.704 Å, c = 8.138 Å
Dy ×2; neighbours 4 O at 2.22–2.29 Å, 3 N at 2.55 Å
C ×1; neighbours 2 N at 1.23 Å
N ×2; neighbours 1 C at 1.23 Å, 3 Dy at 2.55 Å
O ×2; neighbours 4 Dy at 2.22–2.29 Å
Volume 96.7 Å³ per formula unit, formation energy -1577 kJ/mol
Same arrangement of atoms: Ho2CN2O2, Tm2CN2O2, Gd2CN2O2, Nd2CN2O2

Na2DyCPO7
Space group P2_1/m (No. 11), 24 atoms in the conventional cell
Cell: a = 5.002 Å, b = 6.934 Å, c = 9.347 Å, β = 90.65 °
Na ×4; neighbours 6 O at 2.24–2.73 Å
Dy ×2; neighbours 7 O at 2.24–2.65 Å
P ×2; neighbours 4 O at 1.53–1.56 Å
C ×2; neighbours 3 O at 1.25–1.31 Å
O ×2; neighbours 1 C at 1.25 Å, 2 Na at 2.24 Å
O ×2; neighbours 1 C at 1.30 Å, 2 Na at 2.32 Å, 1 Dy at 2.34 Å
O ×2; neighbours 1 C at 1.31 Å, 1 Dy at 2.26 Å, 2 Na at 2.37 Å
O ×4; neighbours 1 P at 1.53 Å, 1 Dy at 2.24 Å, 1 Na at 2.51 Å
O ×2; neighbours 1 P at 1.56 Å, 2 Dy at 2.43–2.65 Å, 2 Na at 2.73 Å
O ×2; neighbours 1 P at 1.54 Å, 1 Dy at 2.31 Å, 2 Na at 2.52 Å
Volume 162.1 Å³ per formula unit, formation energy -3053 kJ/mol

DyNiC2
Space group Amm2 (No. 38), 8 atoms in the conventional cell
Cell: a = 3.544 Å, b = 4.497 Å, c = 6.008 Å
Dy ×2; neighbours 8 C at 2.62–2.65 Å, 6 Ni at 2.93 Å, 8 Dy at 3.54–4.50 Å
Ni ×2; neighbours 4 C at 1.94–1.98 Å, 6 Dy at 2.93 Å
C ×4; neighbours 1 C at 1.37 Å, 2 Ni at 1.94–1.98 Å, 4 Dy at 2.62–2.65 Å
Volume 47.9 Å³ per formula unit, formation energy -159 kJ/mol

Dy11Ni60C6
Space group Im-3m (No. 229), 154 atoms in the conventional cell
Cell: a = 12.416 Å
Dy ×16; neighbours 15 Ni at 2.81–2.97 Å, 4 Dy at 3.51–4.18 Å
Dy ×6; neighbours 2 C at 2.58 Å, 20 Ni at 2.91–3.27 Å
Ni ×48; neighbours 9 Ni at 2.30–2.62 Å, 3 Dy at 2.92–3.27 Å
Ni ×48; neighbours 1 C at 1.87 Å, 9 Ni at 2.45–2.99 Å, 3 Dy at 2.81–2.91 Å
Ni ×12; neighbours 1 C at 1.85 Å, 8 Ni at 2.52–2.85 Å, 4 Dy at 2.97 Å
Ni ×12; neighbours 12 Ni at 2.58–2.62 Å, 2 Dy at 3.10 Å
C ×12; neighbours 5 Ni at 1.85–1.87 Å, 1 Dy at 2.58 Å
Volume 956.9 Å³ per formula unit, formation energy -1949 kJ/mol
Same arrangement of atoms: Ho11Ni60C6, Tm11Ni60C6, Y11Ni60C6, Lu11Ni60C6

---

DyCO4
Space group P2_12_12_1 (No. 19), 24 atoms in the conventional cell
Cell: a = 4.781 Å, b = 7.104 Å, c = 8.555 Å
Dy ×4; neighbours 10 O at 2.23–3.19 Å
C ×4; neighbours 3 O at 1.27–1.29 Å
O ×4; neighbours 2 Dy at 2.23–2.26 Å
O ×4; neighbours 1 C at 1.27 Å, 2 Dy at 2.44–2.51 Å
O ×4; neighbours 1 C at 1.29 Å, 3 Dy at 2.50–2.74 Å
O ×4; neighbours 1 C at 1.28 Å, 3 Dy at 2.37–3.19 Å
Volume 72.6 Å³ per formula unit, formation energy -1305 kJ/mol

Dy2OsC2
Space group Pnma (No. 62), 20 atoms in the conventional cell
Cell: a = 6.418 Å, b = 5.074 Å, c = 9.711 Å
Dy ×4; neighbours 5 C at 2.46–2.54 Å, 5 Os at 3.05–3.55 Å, 8 Dy at 3.41–3.63 Å
Dy ×4; neighbours 4 C at 2.49–2.56 Å, 5 Os at 3.11–3.64 Å, 8 Dy at 3.27–3.63 Å
Os ×4; neighbours 3 C at 1.94–1.99 Å, 10 Dy at 3.05–3.64 Å
C ×4; neighbours 2 Os at 1.94–1.99 Å, 4 Dy at 2.46–2.55 Å
C ×4; neighbours 1 Os at 1.95 Å, 5 Dy at 2.49–2.56 Å
Volume 79.1 Å³ per formula unit, formation energy -213 kJ/mol